# Relaxed crystal structures (calculated, from a machine-learned potential, ±0.9 kcal/mol per atom)

BaU3W3Se2O14
Space group P1 (No. 1), 46 atoms in the conventional cell
Cell: a = 7.253 Å, b = 7.371 Å, c = 14.586 Å, α = 96.43 °, β = 93.58 °, γ = 98.83 °
Ba ×1; neighbours 8 O at 2.60–3.22 Å
Ba ×1; neighbours 7 O at 2.61–3.27 Å
U ×1; neighbours 7 O at 2.21–2.48 Å
U ×1; neighbours 8 O at 2.15–3.25 Å
U ×1; neighbours 7 O at 2.17–2.49 Å
U ×1; neighbours 7 O at 1.86–2.59 Å
U ×1; neighbours 7 O at 1.90–2.49 Å
U ×1; neighbours 6 O at 2.16–2.94 Å
W ×1; neighbours 3 O at 1.78–1.98 Å, 1 Se at 2.46 Å, 1 W at 2.76 Å
W ×1; neighbours 4 O at 1.80–2.08 Å, 1 Se at 2.61 Å, 1 W at 2.62 Å
W ×1; neighbours 4 O at 1.79–2.12 Å, 1 Se at 2.63 Å, 1 W at 2.67 Å
W ×1; neighbours 3 O at 1.87–2.04 Å, 1 Se at 2.46 Å, 1 W at 2.47 Å
W ×1; neighbours 3 O at 1.79–1.96 Å, 2 W at 2.62–2.67 Å
W ×1; neighbours 2 O at 1.82 Å, 2 W at 2.47–2.76 Å
Se ×1; neighbours 1 O at 1.79 Å, 1 W at 2.46 Å
Se ×1; neighbours 1 O at 1.87 Å, 1 W at 2.61 Å
Se ×1; neighbours 2 O at 1.73–1.79 Å, 1 W at 2.63 Å
Se ×1; neighbours 1 O at 1.92 Å, 1 W at 2.46 Å
O ×1; neighbours 1 Se at 1.79 Å, 1 U at 2.32 Å, 1 Ba at 2.65 Å
O ×1; neighbours 1 Se at 1.87 Å, 2 U at 2.28 Å
O ×1; neighbours 1 Se at 1.73 Å, 2 U at 2.38–2.49 Å
O ×1; neighbours 1 Se at 1.92 Å, 2 U at 2.25–2.31 Å
O ×1; neighbours 1 W at 1.91 Å, 1 U at 2.21 Å, 1 Ba at 2.64 Å
O ×1; neighbours 1 W at 1.82 Å, 1 U at 2.15 Å
O ×1; neighbours 2 W at 1.96–2.08 Å, 1 U at 2.49 Å, 1 Ba at 2.84 Å
O ×1; neighbours 1 U at 1.86 Å, 1 Ba at 2.65 Å
O ×1; neighbours 1 U at 1.90 Å, 1 Ba at 2.67 Å
O ×1; neighbours 1 W at 2.12 Å, 1 U at 2.16 Å, 1 Ba at 2.69 Å
O ×1; neighbours 3 U at 2.17–2.48 Å, 1 Ba at 3.22 Å
O ×1; neighbours 3 U at 2.21–2.24 Å, 1 Ba at 3.27 Å
O ×1; neighbours 1 W at 1.98 Å, 1 U at 2.13 Å, 1 Ba at 2.67 Å
O ×1; neighbours 1 W at 1.95 Å, 1 U at 2.17 Å, 1 Ba at 2.60 Å
O ×1; neighbours 1 W at 1.92 Å, 1 U at 2.28 Å, 1 Ba at 2.71 Å
O ×1; neighbours 1 W at 1.87 Å, 1 U at 2.22 Å, 1 Ba at 2.61 Å
O ×1; neighbours 3 U at 2.17–2.35 Å
O ×1; neighbours 3 U at 2.02–3.25 Å, 1 Ba at 2.66 Å
O ×1; neighbours 1 W at 1.78 Å, 1 U at 2.37 Å
O ×1; neighbours 1 W at 1.80 Å, 1 U at 2.36 Å
O ×1; neighbours 1 W at 1.93 Å, 1 U at 2.06 Å
O ×1; neighbours 1 Se at 1.79 Å, 1 W at 2.04 Å, 1 U at 2.94 Å
O ×1; neighbours 1 W at 1.79 Å, 1 U at 2.38 Å, 1 Ba at 2.74 Å
O ×1; neighbours 1 W at 1.82 Å, 1 U at 2.30 Å, 1 Ba at 2.63 Å
O ×1; neighbours 1 W at 1.95 Å, 2 U at 2.28–2.45 Å
O ×1; neighbours 1 W at 1.81 Å, 2 U at 2.46–2.59 Å
O ×1; neighbours 1 W at 1.95 Å, 2 U at 2.27–2.44 Å
O ×1; neighbours 1 W at 1.79 Å, 1 U at 2.33 Å
Volume 381.6 Å³ per formula unit, formation energy -1202 kcal/mol

Li2VO2F
Space group P1 (No. 1), 30 atoms in the conventional cell
Cell: a = 2.913 Å, b = 7.215 Å, c = 12.800 Å, α = 90.36 °, β = 96.53 °, γ = 90.04 °
Li ×1; neighbours 3 F at 1.83–2.32 Å, 1 O at 2.00 Å
Li ×1; neighbours 5 O at 1.84–2.48 Å
Li ×1; neighbours 3 F at 1.88–2.06 Å, 3 O at 2.10–2.30 Å
Li ×1; neighbours 3 F at 1.96–2.11 Å, 3 O at 2.11–2.18 Å
Li ×1; neighbours 5 O at 1.88–2.38 Å, 1 F at 2.17 Å
Li ×1; neighbours 4 O at 1.84–2.37 Å, 2 F at 2.08 Å
Li ×1; neighbours 4 F at 1.91–2.20 Å, 2 O at 2.15–2.19 Å
Li ×1; neighbours 3 F at 1.89–2.03 Å, 3 O at 2.21–2.25 Å
Li ×1; neighbours 3 O at 1.80–2.14 Å, 2 F at 2.17 Å
Li ×1; neighbours 3 F at 1.93–2.21 Å, 3 O at 2.07–2.22 Å
V ×1; neighbours 5 O at 1.96–2.01 Å, 1 F at 2.16 Å
V ×1; neighbours 6 O at 1.97–2.04 Å
V ×1; neighbours 4 O at 1.91–1.99 Å, 2 F at 2.12 Å, 1 V at 2.82 Å
V ×1; neighbours 6 O at 1.99–2.09 Å
V ×1; neighbours 6 O at 1.98–2.06 Å, 1 V at 2.82 Å
O ×1; neighbours 3 V at 1.95–2.01 Å, 2 Li at 2.22–2.25 Å
O ×1; neighbours 3 V at 1.98–2.04 Å, 3 Li at 2.11–2.22 Å
O ×1; neighbours 3 V at 1.96–2.01 Å, 3 Li at 2.13–2.23 Å
O ×1; neighbours 3 V at 1.99 Å, 3 Li at 2.08–2.23 Å
O ×1; neighbours 3 V at 1.96–2.05 Å, 3 Li at 2.15–2.30 Å
O ×1; neighbours 3 V at 1.97–2.02 Å, 3 Li at 2.07–2.38 Å
O ×1; neighbours 3 V at 1.91–2.06 Å, 3 Li at 2.17–2.21 Å
O ×1; neighbours 3 V at 1.98–2.03 Å, 3 Li at 2.10–2.37 Å
O ×1; neighbours 3 V at 1.96–2.09 Å, 3 Li at 2.00–2.48 Å
O ×1; neighbours 6 Li at 1.80–1.88 Å
F ×1; neighbours 5 Li at 1.83–2.18 Å
F ×1; neighbours 6 Li at 1.88–2.17 Å
F ×1; neighbours 6 Li at 2.00–2.32 Å
F ×1; neighbours 3 V at 2.12–2.16 Å, 1 Li at 2.20 Å
F ×1; neighbours 6 Li at 1.91–2.21 Å
Volume 53.4 Å³ per formula unit, formation energy -366 kcal/mol

WO2
Space group P1 (No. 1), 102 atoms in the conventional cell
Cell: a = 10.600 Å, b = 10.884 Å, c = 11.320 Å, α = 88.05 °, β = 89.27 °, γ = 84.94 °
W: neighbours 3 to 8 O at 1.70–2.83 Å, 0 to 3 W at 2.34–2.88 Å
O: neighbours 1 to 4 W at 1.70–2.83 Å
Volume 38.2 Å³ per formula unit, formation energy -114 kcal/mol

LiFe2P2O8
Space group P1 (No. 1), 13 atoms in the conventional cell
Cell: a = 4.768 Å, b = 5.137 Å, c = 5.854 Å, α = 86.69 °, β = 71.60 °, γ = 76.96 °
Li ×1; neighbours 4 O at 1.87–2.10 Å
Fe ×1; neighbours 6 O at 2.02–2.17 Å
Fe ×1; neighbours 6 O at 1.93–2.14 Å
P ×1; neighbours 4 O at 1.52–1.55 Å
P ×1; neighbours 4 O at 1.51–1.57 Å
O ×1; neighbours 1 P at 1.55 Å, 2 Fe at 2.10–2.14 Å
O ×1; neighbours 1 P at 1.57 Å, 2 Fe at 2.07–2.14 Å, 1 Li at 2.10 Å
O ×1; neighbours 1 P at 1.52 Å, 1 Li at 1.87 Å, 1 Fe at 2.02 Å
O ×1; neighbours 1 P at 1.53 Å, 1 Li at 1.87 Å, 1 Fe at 2.05 Å
O ×1; neighbours 1 P at 1.52 Å, 1 Li at 1.89 Å, 1 Fe at 2.04 Å
O ×1; neighbours 1 P at 1.51 Å, 1 Fe at 1.93 Å
O ×1; neighbours 1 P at 1.55 Å, 2 Fe at 2.05–2.09 Å
O ×1; neighbours 1 P at 1.56 Å, 2 Fe at 2.04–2.17 Å
Volume 132.5 Å³ per formula unit, formation energy -686 kcal/mol

Na5Al2Hf2SiP5O24
Space group P1 (No. 1), 117 atoms in the conventional cell
Cell: a = 8.662 Å, b = 8.697 Å, c = 21.685 Å, α = 89.96 °, β = 89.91 °, γ = 60.17 °
Na: neighbours 6 to 9 O at 2.25–3.03 Å
Hf: neighbours 6 O at 1.94–2.16 Å
Al: neighbours 6 O at 1.80–2.09 Å
Si: neighbours 4 O at 1.60–1.64 Å
P: neighbours 4 O at 1.50–1.56 Å
O: neighbours 0 to 1 P at 1.50–1.56 Å, 0 to 1 Al at 1.80–2.09 Å, 0 to 3 Na at 2.25–3.03 Å, 0 to 1 Hf at 1.94–2.16 Å, 0 to 1 Si at 1.60–1.64 Å
Volume 472.4 Å³ per formula unit, formation energy -2646 kcal/mol

NaFeGe2O6
Space group C2/c (No. 15), 40 atoms in the conventional cell
Cell: a = 9.978 Å, b = 8.863 Å, c = 5.496 Å, β = 107.69 °
Na ×4; neighbours 8 O at 2.38–2.87 Å
Fe ×4; neighbours 6 O at 1.93–2.10 Å
Ge ×8; neighbours 4 O at 1.72–1.76 Å
O ×8; neighbours 1 Ge at 1.72 Å, 1 Fe at 1.93 Å, 1 Na at 2.53 Å
O ×8; neighbours 1 Ge at 1.74 Å, 2 Fe at 2.04–2.10 Å, 1 Na at 2.38 Å
O ×8; neighbours 2 Ge at 1.75 Å, 2 Na at 2.41–2.87 Å
Volume 115.8 Å³ per formula unit, formation energy -459 kcal/mol